Relaxed crystal structures (calculated, ±0.04 eV/atom)

### Sr2CaTi3O9
Space group P4/mmm (No. 123), 15 atoms in the conventional cell
Cell: a = 3.872 Å, c = 11.613 Å
Sr ×2 at 0.0000 0.0000 0.6681; neighbours 12 O at 2.74–2.76 Å
Ca ×1 at 0.0000 0.0000 0.0000; neighbours 12 O at 2.71–2.74 Å
Ti ×2 at 0.5000 0.5000 0.1641; neighbours 6 O at 1.91–1.95 Å
Ti ×1 at 0.5000 0.5000 0.5000; neighbours 6 O at 1.94 Å
O ×4 at 0.0000 0.5000 0.8373; neighbours 2 Ti at 1.94 Å, 2 Ca at 2.71 Å, 2 Sr at 2.76 Å
O ×2 at 0.0000 0.5000 0.5000; neighbours 2 Ti at 1.94 Å, 4 Sr at 2.75 Å
O ×1 at 0.5000 0.5000 0.0000; neighbours 2 Ti at 1.91 Å, 4 Ca at 2.74 Å
O ×2 at 0.5000 0.5000 0.6678; neighbours 2 Ti at 1.95 Å, 4 Sr at 2.74 Å
Volume 174.1 Å³ per formula unit, formation energy -3.448 eV/atom

### SrCaTi2O6
Space group Pmc2_1 (No. 26), 20 atoms in the conventional cell
Cell: a = 7.680 Å, b = 5.458 Å, c = 5.480 Å
Sr ×2 at 0.0000 0.2504 0.9898; neighbours 12 O at 2.48–3.08 Å
Ca ×2 at 0.5000 0.2455 0.0357; neighbours 12 O at 2.42–3.12 Å
Ti ×4 at 0.2546 0.2544 0.5141; neighbours 6 O at 1.86–2.06 Å
O ×4 at 0.2856 0.0288 0.7700; neighbours 2 Ti at 1.88–2.06 Å, 2 Ca at 2.50–2.57 Å, 2 Sr at 2.78–3.08 Å
O ×4 at 0.7711 0.4741 0.2165; neighbours 2 Ti at 1.86–2.03 Å, 2 Sr at 2.48–2.76 Å, 2 Ca at 2.62–3.12 Å
O ×2 at 0.5000 0.3149 0.4767; neighbours 2 Ti at 1.92 Å, 4 Ca at 2.42–3.09 Å
O ×2 at 0.0000 0.2058 0.4967; neighbours 2 Ti at 1.98 Å, 4 Sr at 2.49–2.97 Å
Volume 114.9 Å³ per formula unit, formation energy -3.454 eV/atom

### SrCaZrTiO6
Space group F-43m (No. 216), 40 atoms in the conventional cell
Cell: a = 7.971 Å
Sr ×4 at 0.0000 0.0000 0.0000; neighbours 12 O at 2.82 Å
Ca ×4 at 0.5000 0.5000 0.5000; neighbours 12 O at 2.82 Å
Zr ×4 at 0.2500 0.7500 0.7500; neighbours 6 O at 2.05 Å
Ti ×4 at 0.7500 0.7500 0.7500; neighbours 6 O at 1.93 Å
O ×24 at 0.2500 0.7500 0.0074; neighbours 1 Ti at 1.93 Å, 1 Zr at 2.05 Å, 2 Sr at 2.82 Å, 2 Ca at 2.82 Å
Volume 126.6 Å³ per formula unit, formation energy -3.485 eV/atom
Same arrangement of atoms: KNiLaWO6, NaBaNdFeO6, NaPrHfNbO6, NaCoLaTbO6

### Sr2CaUO6
Space group P2_1/c (No. 14), 20 atoms in the conventional cell
Cell: a = 5.904 Å, b = 6.067 Å, c = 10.252 Å, β = 124.88 °
Sr ×4 at 0.2340 0.5485 0.7473; neighbours 8 O at 2.48–3.08 Å
Ca ×2 at 0.0000 0.5000 0.0000; neighbours 6 O at 2.32–2.34 Å
U ×2 at 0.5000 0.5000 0.5000; neighbours 6 O at 2.07–2.09 Å
O ×4 at 0.3691 0.5429 0.2657; neighbours 1 U at 2.08 Å, 1 Ca at 2.33 Å, 2 Sr at 2.48–2.58 Å
O ×4 at 0.1679 0.8115 0.9512; neighbours 1 U at 2.07 Å, 1 Ca at 2.32 Å, 3 Sr at 2.51–2.96 Å
O ×4 at 0.2526 0.2202 0.4390; neighbours 1 U at 2.09 Å, 1 Ca at 2.34 Å, 3 Sr at 2.51–3.08 Å
Volume 150.6 Å³ per formula unit, formation energy -3.449 eV/atom